Crystal structure (computed, ±0.9 kcal/mol per atom)

Ca3UO6
Space group R-3 (No. 148), 60 atoms in the conventional cell
Cell: a = 9.602 Å, c = 11.356 Å
Ca ×18 at 0.7713 0.0389 0.2896
U ×3 at 0.6667 0.3333 0.3333
U ×3 at 0.0000 0.0000 0.5000
O ×18 at 0.1348 0.4971 0.5722
O ×18 at 0.1809 0.1548 0.6133
Volume 151.1 Å³ per formula unit, formation energy -799 kcal/mol